Relaxed crystal structures (calculated, ±0.04 eV/atom)

### CrTiV2O10
Space group P-4m2 (No. 115), 14 atoms in the conventional cell
Cell: a = 6.555 Å, c = 4.154 Å
Ti ×1 at 0.0000 0.0000 0.5000; neighbours 4 O at 1.82 Å
V ×2 at 0.0000 0.5000 0.6400; neighbours 6 O at 1.59–2.56 Å
Cr ×1 at 0.5000 0.5000 0.5000; neighbours 4 O at 1.65 Å
O ×4 at 0.5000 0.2964 0.2682; neighbours 1 Cr at 1.65 Å, 1 V at 1.98 Å
O ×2 at 0.0000 0.5000 0.2568; neighbours 2 V at 1.59–2.56 Å
O ×4 at 0.0000 0.7673 0.7411; neighbours 1 V at 1.80 Å, 1 Ti at 1.82 Å
Volume 178.5 Å³ per formula unit, formation energy -2.204 eV/atom

### Tl2CrO4
Space group Pnma (No. 62), 28 atoms in the conventional cell
Cell: a = 7.482 Å, b = 5.686 Å, c = 11.478 Å
Tl ×4 at 0.5543 0.2500 0.2669; neighbours 7 O at 2.57–2.98 Å
Tl ×4 at 0.3122 0.2500 0.9130; neighbours 8 O at 2.68–3.08 Å
Cr ×4 at 0.7808 0.2500 0.9211; neighbours 4 O at 1.65 Å
O ×8 at 0.3395 0.9889 0.1066; neighbours 1 Cr at 1.66 Å, 4 Tl at 2.68–2.98 Å
O ×4 at 0.3338 0.2500 0.4385; neighbours 1 Cr at 1.66 Å, 3 Tl at 2.57–3.06 Å
O ×4 at 0.5396 0.7500 0.3376; neighbours 1 Cr at 1.65 Å, 4 Tl at 2.77–3.08 Å
Volume 122.1 Å³ per formula unit, formation energy -1.387 eV/atom

### Tl2Cr2UO10
Space group Pca2_1 (No. 29), 120 atoms in the conventional cell
Cell: a = 10.610 Å, b = 13.377 Å, c = 13.881 Å
U ×4 at 0.6545 0.7604 0.5178; neighbours 7 O at 1.80–2.40 Å
U ×4 at 0.8395 0.2673 0.8673; neighbours 7 O at 1.79–2.45 Å
Tl ×4 at 0.9757 0.0555 0.0447; neighbours 7 O at 2.73–3.00 Å
Tl ×4 at 0.7551 0.9135 0.7628; neighbours 6 O at 2.74–2.92 Å
Tl ×4 at 0.2850 0.5575 0.5876; neighbours 7 O at 2.69–3.04 Å
Tl ×4 at 0.4910 0.5738 0.3156; neighbours 7 O at 2.76–3.07 Å
Cr ×4 at 0.0489 0.3362 0.0882; neighbours 4 O at 1.61–1.70 Å
Cr ×4 at 0.1566 0.8178 0.1122; neighbours 4 O at 1.61–1.69 Å
Cr ×4 at 0.9379 0.1093 0.3417; neighbours 4 O at 1.62–1.69 Å
Cr ×4 at 0.1649 0.3380 0.7836; neighbours 4 O at 1.62–1.67 Å
O ×4 at 0.2313 0.1435 0.0426; neighbours 1 U at 1.80 Å, 1 Tl at 2.96 Å
O ×4 at 0.2332 0.4423 0.7562; neighbours 1 Cr at 1.62 Å, 3 Tl at 2.86–3.07 Å
O ×4 at 0.9784 0.0560 0.2412; neighbours 1 Cr at 1.62 Å, 2 Tl at 2.73–2.87 Å
O ×4 at 0.4598 0.3366 0.9964; neighbours 1 U at 1.80 Å, 1 Tl at 2.83 Å
O ×4 at 0.4847 0.5565 0.1174; neighbours 1 Cr at 1.64 Å, 3 Tl at 2.76–2.91 Å
O ×4 at 0.5604 0.7304 0.1843; neighbours 1 Cr at 1.61 Å, 1 Tl at 2.87 Å
O ×4 at 0.1536 0.2660 0.6869; neighbours 1 Cr at 1.66 Å, 1 U at 2.37 Å, 1 Tl at 2.83 Å
O ×4 at 0.5938 0.1450 0.3541; neighbours 1 U at 1.79 Å, 1 Tl at 3.00 Å
O ×4 at 0.5361 0.2761 0.5052; neighbours 1 Cr at 1.67 Å, 1 U at 2.33 Å, 1 Tl at 3.00 Å
O ×4 at 0.0726 0.1339 0.4025; neighbours 1 Cr at 1.69 Å, 1 U at 2.31 Å, 1 Tl at 2.74 Å
O ×4 at 0.0206 0.3633 0.8248; neighbours 1 Cr at 1.67 Å, 1 U at 2.39 Å, 1 Tl at 2.82 Å
O ×4 at 0.1440 0.7852 0.8213; neighbours 1 Cr at 1.68 Å, 1 U at 2.28 Å
O ×4 at 0.0079 0.8542 0.0900; neighbours 1 Cr at 1.68 Å, 1 U at 2.36 Å, 1 Tl at 2.79 Å
O ×4 at 0.7197 0.2284 0.0133; neighbours 1 Cr at 1.65 Å, 1 U at 2.45 Å, 1 Tl at 3.04 Å
O ×4 at 0.2643 0.9140 0.6462; neighbours 1 Cr at 1.61 Å, 2 Tl at 2.82–2.94 Å
O ×4 at 0.7718 0.3898 0.8826; neighbours 1 U at 1.80 Å, 2 Tl at 2.98 Å
O ×4 at 0.8043 0.6384 0.5463; neighbours 1 Cr at 1.70 Å, 1 U at 2.31 Å, 1 Tl at 2.69 Å
O ×4 at 0.3531 0.9681 0.4036; neighbours 1 Cr at 1.62 Å, 2 Tl at 2.77–2.92 Å
O ×4 at 0.2525 0.2764 0.3661; neighbours 1 Cr at 1.66 Å, 1 U at 2.40 Å, 1 Tl at 2.92 Å
O ×4 at 0.1582 0.7275 0.1968; neighbours 1 Cr at 1.69 Å, 1 U at 2.37 Å, 1 Tl at 2.80 Å
Volume 246.3 Å³ per formula unit, formation energy -1.965 eV/atom